## M2Hf2Mo7O28 in C2/c (No. 15): M = Sm, Eu, Gd, Tb, Dy and Ho (computed, ±0.03 eV per atom)

compound: Sm2Hf2Mo7O28, Eu2Hf2Mo7O28, Gd2Hf2Mo7O28, Tb2Hf2Mo7O28, Dy2Hf2Mo7O28, Ho2Hf2Mo7O28
a (Å): 20.780, 20.747, 20.683, 20.628, 20.593, 20.531
b (Å): 9.849, 9.842, 9.814, 9.794, 9.774, 9.752
c (Å): 13.850, 13.845, 13.826, 13.806, 13.784, 13.772
β (°): 113.7, 113.7, 113.8, 113.9, 114.0, 114.1
volume per formula unit (Å³): 649.1, 647.1, 641.8, 637.4, 633.7, 629.3
formation energy (eV per formula unit): -98.49, -96.67, -98.57, -98.66, -98.81, -98.87

* * *

## G2Ir3Ga9 in Cmcm (No. 63): G = Sm, Eu, Tb and Dy (±5 kJ/mol per atom)

| compound | a (Å) | b (Å) | c (Å) | G–Ga distance (Å) | energy of formation (kJ/mol) |
| --- | --- | --- | --- | --- | --- |
| Sm2Ir3Ga9 | 12.981 | 7.542 | 9.471 | 3.01 | -1055 |
| Eu2Ir3Ga9 | 12.959 | 7.565 | 9.667 | 3.05 | -889 |
| Tb2Ir3Ga9 | 12.942 | 7.513 | 9.416 | 2.99 | -1043 |
| Dy2Ir3Ga9 | 12.933 | 7.503 | 9.399 | 2.98 | -1041 |

* * *

## M2IrPd in Fm-3m (No. 225): M = Tb, Dy, Ho, Er and Lu (±1.2 kcal/mol per atom)

- Tb2IrPd: a 6.880 Å, volume per formula unit 81.4 Å³, shortest distance from M 2.98 Å, formation energy from the elements -79 kcal/mol
- Dy2IrPd: a 6.841 Å, volume per formula unit 80.0 Å³, shortest distance from M 2.96 Å, formation energy from the elements -83 kcal/mol
- Ho2IrPd: a 6.812 Å, volume per formula unit 79.0 Å³, shortest distance from M 2.95 Å, formation energy from the elements -86 kcal/mol
- Er2IrPd: a 6.787 Å, volume per formula unit 78.1 Å³, shortest distance from M 2.94 Å, formation energy from the elements -88 kcal/mol
- Lu2IrPd: a 6.711 Å, volume per formula unit 75.6 Å³, shortest distance from M 2.91 Å, formation energy from the elements -91 kcal/mol